## Relaxed crystal structure (calculated, machine-learned potential, ±0.03 eV/atom)

Li4VP2O9
Space group Pna2_1 (No. 33), 64 atoms in the conventional cell
Cell: a = 15.658 Å, b = 5.352 Å, c = 8.451 Å
Li ×4 at 0.6187 0.8321 0.4712; neighbours 4 O at 1.87–2.03 Å
Li ×4 at 0.5586 0.2160 0.3200; neighbours 5 O at 1.97–2.22 Å
Li ×4 at 0.6925 0.1867 0.8708; neighbours 4 O at 1.94–2.13 Å
Li ×4 at 0.6395 0.6584 0.7313; neighbours 4 O at 1.90–2.05 Å
V ×4 at 0.6203 0.6499 0.1036; neighbours 5 O at 1.61–1.99 Å
P ×4 at 0.5294 0.1670 0.6847; neighbours 4 O at 1.50–1.59 Å
P ×4 at 0.7285 0.3217 0.5176; neighbours 4 O at 1.49–1.59 Å
O ×4 at 0.5048 0.7341 0.0224; neighbours 1 P at 1.56 Å, 1 V at 1.99 Å, 1 Li at 2.00 Å
O ×4 at 0.5537 0.8937 0.6748; neighbours 1 P at 1.51 Å, 3 Li at 1.90–2.22 Å
O ×4 at 0.5954 0.3308 0.7616; neighbours 1 P at 1.50 Å, 2 Li at 1.90–1.94 Å
O ×4 at 0.5587 0.8117 0.2774; neighbours 1 P at 1.59 Å, 2 Li at 1.89–2.19 Å, 1 V at 1.96 Å
O ×4 at 0.6194 0.3502 0.1156; neighbours 1 V at 1.61 Å, 1 Li at 2.10 Å
O ×4 at 0.6834 0.8006 0.9242; neighbours 1 P at 1.59 Å, 2 Li at 1.93–2.12 Å, 1 V at 1.98 Å
O ×4 at 0.6630 0.1548 0.4444; neighbours 1 P at 1.49 Å, 2 Li at 1.87–1.97 Å
O ×4 at 0.7037 0.5957 0.5234; neighbours 1 P at 1.52 Å, 3 Li at 1.89–2.13 Å
O ×4 at 0.7368 0.7313 0.1812; neighbours 1 P at 1.56 Å, 1 Li at 1.96 Å, 1 V at 1.99 Å
Volume 177.0 Å³ per formula unit, formation energy -2.586 eV/atom

## Relaxed crystal structures (±0.05 eV per atom)

### CeCo3Cu2
Space group P6/mmm (No. 191), 6 atoms in the conventional cell
Cell: a = 4.954 Å, c = 4.092 Å
Ce ×1 at 0.0000 0.0000 0.0000; neighbours 6 Cu at 2.86 Å, 12 Co at 3.21 Å, 8 Ce at 4.09–4.95 Å
Co ×3 at 0.5000 0.0000 0.5000; neighbours 4 Co at 2.48 Å, 4 Cu at 2.50 Å, 4 Ce at 3.21 Å
Cu ×2 at 0.3333 0.6667 0.0000; neighbours 6 Co at 2.50 Å, 3 Cu at 2.86 Å, 3 Ce at 2.86 Å
Volume 87.0 Å³ per formula unit, formation energy -0.57 eV per formula unit

### Y2SiO5
Space group P2_1/c (No. 14), 32 atoms in the conventional cell
Cell: a = 9.010 Å, b = 6.846 Å, c = 6.659 Å, β = 106.18 °
Y ×4 at 0.3766 0.3611 0.0628; neighbours 9 O at 2.24–3.12 Å
Y ×4 at 0.9741 0.8746 0.2669; neighbours 7 O at 2.22–2.50 Å
Si ×4 at 0.3000 0.5880 0.5280; neighbours 4 O at 1.59–1.65 Å
O ×4 at 0.1138 0.1190 0.4403; neighbours 4 Y at 2.22–2.30 Å
O ×4 at 0.1152 0.8658 0.9930; neighbours 1 Si at 1.65 Å, 3 Y at 2.35–2.50 Å
O ×4 at 0.2918 0.4273 0.3410; neighbours 1 Si at 1.65 Å, 3 Y at 2.24–2.46 Å
O ×4 at 0.6046 0.2818 0.9799; neighbours 1 Si at 1.59 Å, 3 Y at 2.34–3.12 Å
O ×4 at 0.6230 0.9516 0.7711; neighbours 1 Si at 1.62 Å, 3 Y at 2.31–2.60 Å
Volume 98.6 Å³ per formula unit, formation energy -30.28 eV per formula unit

### TbC2
Space group Immm (No. 71), 6 atoms in the conventional cell
Cell: a = 3.688 Å, b = 4.707 Å, c = 5.026 Å
Tb ×2 at 0.5000 0.5000 0.5000; neighbours 8 C at 2.51–2.59 Å, 12 Tb at 3.69–4.71 Å
C ×4 at 0.0000 0.1374 0.5000; neighbours 1 C at 1.29 Å, 4 Tb at 2.51–2.59 Å
Volume 43.6 Å³ per formula unit, formation energy -0.75 eV per formula unit

### DyCo2Ge2
Space group I4/mmm (No. 139), 10 atoms in the conventional cell
Cell: a = 3.940 Å, c = 10.066 Å
Dy ×2 at 0.5000 0.5000 0.5000; neighbours 10 Ge at 3.06–3.76 Å, 8 Co at 3.20 Å, 4 Dy at 3.94 Å
Co ×4 at 0.5000 0.0000 0.2500; neighbours 4 Ge at 2.33 Å, 4 Co at 2.79 Å, 4 Dy at 3.20 Å
Ge ×4 at 0.5000 0.5000 0.1264; neighbours 4 Co at 2.33 Å, 1 Ge at 2.54 Å, 5 Dy at 3.06–3.76 Å
Volume 78.1 Å³ per formula unit, formation energy -3.44 eV per formula unit

### Sc2FeRu4RhB2
Space group P4/mbm (No. 127), 20 atoms in the conventional cell
Cell: a = 9.247 Å, c = 3.005 Å
Sc ×4 at 0.1762 0.6762 0.0000; neighbours 3 B at 2.57–2.84 Å, 2 Rh at 2.75 Å, 8 Ru at 2.81–2.91 Å, 2 Sc at 3.01 Å, 2 Fe at 3.41 Å
Fe ×2 at 0.0000 0.0000 0.0000; neighbours 8 Ru at 2.57 Å, 2 Fe at 3.01 Å, 4 Sc at 3.41 Å
B ×4 at 0.6271 0.1271 0.0000; neighbours 4 Ru at 2.17 Å, 2 Rh at 2.24 Å, 3 Sc at 2.57–2.84 Å
Ru ×8 at 0.0694 0.2139 0.5000; neighbours 2 B at 2.17 Å, 2 Fe at 2.57 Å, 1 Rh at 2.72 Å, 4 Sc at 2.81–2.91 Å, 5 Ru at 2.83–3.01 Å
Rh ×2 at 0.0000 0.5000 0.5000; neighbours 4 B at 2.24 Å, 4 Ru at 2.72 Å, 4 Sc at 2.75 Å, 2 Rh at 3.01 Å
Volume 128.5 Å³ per formula unit, formation energy -5.09 eV per formula unit

### FeCoAs4
Space group P2/m (No. 10), 6 atoms in the conventional cell
Cell: a = 5.208 Å, b = 2.942 Å, c = 5.917 Å, β = 90.05 °
Fe ×1 at 0.5000 0.0000 0.5000; neighbours 6 As at 2.34–2.37 Å, 2 Fe at 2.94 Å
Co ×1 at 0.0000 0.5000 0.0000; neighbours 6 As at 2.35–2.37 Å, 2 Co at 2.94 Å
As ×2 at 0.8209 0.5000 0.3636; neighbours 1 Co at 2.35 Å, 2 Fe at 2.37 Å, 1 As at 2.47 Å
As ×2 at 0.3203 0.0000 0.1366; neighbours 1 Fe at 2.34 Å, 2 Co at 2.37 Å, 1 As at 2.47 Å
Volume 90.7 Å³ per formula unit, formation energy -1.91 eV per formula unit

### Al2H9P2NO11
Space group P2_1/c (No. 14), 100 atoms in the conventional cell
Cell: a = 9.513 Å, b = 9.510 Å, c = 11.815 Å, β = 127.97 °
Al ×4 at 0.7086 0.7701 0.8149; neighbours 6 O at 1.82–2.18 Å
Al ×4 at 0.0142 0.5389 0.1275; neighbours 6 O at 1.83–2.03 Å
P ×4 at 0.8414 0.6893 0.6354; neighbours 4 O at 1.51–1.54 Å
P ×4 at 0.6496 0.4667 0.8495; neighbours 4 O at 1.50–1.54 Å
H ×4 at 0.4352 0.6379 0.8550; neighbours 1 N at 1.02 Å
H ×4 at 0.3188 0.7775 0.8316; neighbours 1 N at 1.03 Å
H ×4 at 0.4956 0.7266 0.9984; neighbours 1 N at 1.03 Å
H ×4 at 0.3071 0.6324 0.9103; neighbours 1 N at 1.03 Å
H ×4 at 0.9121 0.9610 0.8118; neighbours 1 O at 0.97 Å
H ×4 at 0.3477 0.8588 0.1113; neighbours 1 O at 0.97 Å
H ×4 at 0.1919 0.9078 0.9564; neighbours 1 O at 0.97 Å
H ×4 at 0.0403 0.7997 0.4788; neighbours 1 O at 0.97 Å
H ×4 at 0.8412 0.0138 0.8975; neighbours 1 O at 0.99 Å
N ×4 at 0.6132 0.1931 0.6013; neighbours 4 H at 1.02 Å
O ×4 at 0.9286 0.5470 0.7079; neighbours 1 P at 1.54 Å, 1 Al at 1.86 Å
O ×4 at 0.2464 0.5870 0.2021; neighbours 1 P at 1.53 Å, 1 Al at 1.86 Å
O ×4 at 0.7117 0.7706 0.1653; neighbours 1 P at 1.53 Å, 1 Al at 1.83 Å
O ×4 at 0.7348 0.8262 0.9744; neighbours 1 P at 1.51 Å, 1 Al at 1.82 Å
O ×4 at 0.7772 0.4801 0.0148; neighbours 1 P at 1.54 Å, 1 Al at 1.86 Å
O ×4 at 0.0110 0.2019 0.3044; neighbours 1 P at 1.52 Å, 1 Al at 1.83 Å
O ×4 at 0.9423 0.8644 0.4452; neighbours 1 H at 0.97 Å, 3 Al at 2.02–2.18 Å
O ×4 at 0.4992 0.3706 0.8080; neighbours 1 P at 1.50 Å, 1 Al at 1.84 Å
O ×4 at 0.8543 0.5677 0.3533; neighbours 2 H at 0.97 Å, 1 Al at 1.93 Å
O ×4 at 0.5736 0.6132 0.7850; neighbours 1 P at 1.54 Å, 1 Al at 1.86 Å
O ×4 at 0.2185 0.6432 0.5386; neighbours 2 H at 0.97 Å
Volume 210.6 Å³ per formula unit, formation energy -48.55 eV per formula unit

### Na7Y2In2SiP5O24
Space group P1 (No. 1), 123 atoms in the conventional cell
Cell: a = 9.065 Å, b = 9.080 Å, c = 21.980 Å, α = 89.93 °, β = 89.83 °, γ = 60.11 °
Na: neighbours 5 to 8 O at 2.21–3.04 Å
Y: neighbours 6 to 7 O at 2.16–2.67 Å
In: neighbours 6 O at 2.05–2.27 Å
Si: neighbours 4 O at 1.62–1.63 Å
P: neighbours 4 O at 1.52–1.57 Å
O: neighbours 0 to 1 P at 1.52–1.57 Å, 0 to 2 Y at 2.16–2.67 Å, 1 to 3 Na at 2.21–3.04 Å, 0 to 1 In at 2.05–2.27 Å, 0 to 1 Si at 1.62–1.63 Å
Volume 522.8 Å³ per formula unit, formation energy -112.73 eV per formula unit